# Crystal structures of Li4Cr3GaO8 (computed, from a machine-learned potential, ±7 meV/atom)

1) P-1, 138.4 Å³ per formula unit, relative energy 0 meV/atom; a = 5.052 Å, b = 7.659 Å, c = 7.663 Å, α = 81.8 °, β = 71.0 °, γ = 83.8 °
   Li: 6 O at 2.12 Å
   Cr: 6 O at 1.98 Å
   Ga: 6 O at 1.98 Å
   O: 0 to 2 Ga at 1.98 Å, 1 to 3 Cr at 1.98 Å, 3 Li at 2.12 Å

2) P-1, 138.5 Å³ per formula unit, relative energy 1 meV/atom; a = 5.051 Å, b = 5.794 Å, c = 10.443 Å, α = 73.9 °, β = 76.2 °, γ = 73.3 °
   Li: 6 O at 2.12 Å
   Cr: 6 O at 1.99 Å
   Ga: 6 O at 1.98 Å
   O: 0 to 1 Ga at 1.98 Å, 2 to 3 Cr at 1.99 Å, 3 Li at 2.12 Å

3) P2/m, 138.5 Å³ per formula unit, relative energy 1 meV/atom; a = 5.015 Å, b = 5.793 Å, c = 5.050 Å, β = 109.3 °
   Li: 6 O at 2.12 Å
   Cr: 6 O at 1.99 Å
   Ga: 6 O at 1.98 Å
   O: 0 to 1 Ga at 1.98 Å, 2 to 3 Cr at 1.99 Å, 3 Li at 2.12 Å


# Crystal structures of Li4Cr3V5O16 (±18 kJ/mol)

A) Cm, 269.7 Å³ per formula unit, energy above the lowest 0.0 kJ/mol
   Li: 4 O at 1.73–1.95 Å
   V: 6 O at 1.84–2.12 Å
   Cr: 6 O at 1.93–2.06 Å
   O: 1 to 3 V at 1.84–2.12 Å, 1 Li at 1.73–1.95 Å, 0 to 2 Cr at 1.93–2.06 Å
B) P1, 268.5 Å³ per formula unit, energy above the lowest 5.6 kJ/mol
   Li: 4 O at 1.75–1.97 Å
   V: 6 O at 1.80–2.16 Å, 0 to 1 Cr at 2.72 Å, 0 to 1 V at 2.81 Å
   Cr: 6 O at 1.92–2.05 Å, 0 to 1 V at 2.72 Å
   O: 1 to 3 V at 1.80–2.16 Å, 1 Li at 1.75–1.97 Å, 0 to 2 Cr at 1.92–2.05 Å


# Crystal structures of Li4Cr3VO8 (±7 meV/atom)

a) R-3m, 138.8 Å³ per formula unit, energy above the lowest 1 meV/atom
   Li: 6 O at 2.11–2.12 Å
   V: 6 O at 2.01 Å
   Cr: 6 O at 1.99 Å
   O: 2 to 3 Cr at 1.99 Å, 3 Li at 2.11–2.12 Å, 0 to 1 V at 2.01 Å
b) P2/m, 138.8 Å³ per formula unit, energy above the lowest 0 meV/atom
   Li: 6 O at 2.10–2.13 Å
   V: 6 O at 2.00 Å
   Cr: 6 O at 1.99 Å
   O: 2 to 3 Cr at 1.99 Å, 0 to 1 V at 2.00 Å, 3 Li at 2.10–2.13 Å
c) P-1, 138.8 Å³ per formula unit, energy above the lowest 0 meV/atom
   Li: 6 O at 2.09–2.13 Å
   V: 6 O at 2.01 Å
   Cr: 6 O at 1.99 Å
   O: 1 to 3 Cr at 1.99 Å, 0 to 2 V at 2.01 Å, 3 Li at 2.09–2.13 Å


# Crystal structures of Li4CrH8P6O22 (±6 kcal/mol)

a) P2_1/c, 456.7 Å³ per formula unit, energy above the lowest 22.8 kcal/mol; a = 7.311 Å, b = 16.909 Å, c = 7.390 Å, β = 90.6 °
   Li: 4 O at 1.91–2.42 Å
   Cr: 6 O at 2.04–2.50 Å
   P: 4 O at 1.47–1.62 Å
   H: 1 O at 0.97–0.98 Å
   O: 0 to 2 P at 1.47–1.62 Å, 0 to 2 Li at 1.91–2.42 Å, 0 to 1 Cr at 2.04–2.50 Å, 0 to 2 H at 0.97–0.98 Å

b) P-1, 430.8 Å³ per formula unit, energy above the lowest 0.0 kcal/mol; a = 6.976 Å, b = 7.216 Å, c = 8.855 Å, α = 92.9 °, β = 104.5 °, γ = 91.2 °
   Li: 4 O at 1.91–2.05 Å
   Cr: 6 O at 2.05–2.39 Å
   P: 4 O at 1.46–1.61 Å
   H: 1 O at 0.97–0.99 Å
   O: 0 to 2 P at 1.46–1.61 Å, 0 to 3 Li at 1.91–2.05 Å, 0 to 1 Cr at 2.05–2.39 Å, 0 to 2 H at 0.97–0.99 Å